Crystal structures (computed, ±4 kJ/mol per atom)

### Sr2BeSmO5
Space group Pnma (No. 62), 36 atoms in the conventional cell
Cell: a = 9.492 Å, b = 7.407 Å, c = 6.441 Å
Sr ×8 at 0.1714 0.0279 0.5783
Sm ×4 at 0.0311 0.2500 0.0806
Be ×4 at 0.3906 0.2500 0.8101
O ×4 at 0.2879 0.2500 0.3044
O ×8 at 0.4341 0.0646 0.6889
O ×4 at 0.4768 0.2500 0.0486
O ×4 at 0.2234 0.2500 0.8636
Volume 113.2 Å³ per formula unit, formation energy -2686 kJ/mol

---

### NaTl3S2
Space group Pmc2_1 (No. 26), 12 atoms in the conventional cell
Cell: a = 4.277 Å, b = 10.985 Å, c = 6.854 Å
Na ×2 at 0.0000 0.8631 0.6303
Tl ×2 at 0.5000 0.0787 0.5325
Tl ×2 at 0.0000 0.3980 0.4644
Tl ×2 at 0.5000 0.6435 0.3697
S ×2 at 0.5000 0.7257 0.7613
S ×2 at 0.0000 0.8151 0.2424
Volume 161.0 Å³ per formula unit, formation energy -284 kJ/mol

---

### Cs2ErSi4O10F
Space group Pnma (No. 62), 144 atoms in the conventional cell
Cell: a = 22.286 Å, b = 8.811 Å, c = 11.915 Å
Cs ×4 at 0.4567 0.7500 0.5566
Cs ×4 at 0.4845 0.7500 0.9524
Cs ×4 at 0.2716 0.7500 0.8274
Cs ×4 at 0.2628 0.7500 0.3768
Er ×8 at 0.3502 0.0001 0.0995
Si ×8 at 0.1125 0.5676 0.3060
Si ×8 at 0.1912 0.5676 0.0911
Si ×8 at 0.4815 0.5715 0.2532
Si ×8 at 0.1172 0.5699 0.8812
O ×4 at 0.1072 0.7500 0.3214
O ×4 at 0.1967 0.7500 0.0758
O ×4 at 0.4858 0.7500 0.2819
O ×4 at 0.1067 0.7500 0.8937
O ×8 at 0.1664 0.5321 0.2170
O ×8 at 0.0503 0.5061 0.2484
O ×8 at 0.1395 0.5071 0.0037
O ×8 at 0.3731 0.5167 0.9197
O ×8 at 0.2472 0.5156 0.5696
O ×8 at 0.4469 0.5308 0.1419
O ×8 at 0.1623 0.5230 0.7850
O ×8 at 0.0494 0.5015 0.8657
F ×4 at 0.1408 0.7500 0.5870
F ×4 at 0.3402 0.7500 0.1073
Volume 292.5 Å³ per formula unit, formation energy -5684 kJ/mol

---

### Sr3CoRuO7
Space group I4mm (No. 107), 24 atoms in the conventional cell
Cell: a = 3.859 Å, c = 20.165 Å
Sr ×2 at 0.0000 0.0000 0.3198
Sr ×2 at 0.5000 0.5000 0.1870
Sr ×2 at 0.0000 0.0000 0.4913
Co ×2 at 0.5000 0.5000 0.3994
Ru ×2 at 0.0000 0.0000 0.0954
O ×2 at 0.5000 0.5000 0.3054
O ×2 at 0.0000 0.0000 0.1939
O ×2 at 0.0000 0.0000 0.0014
O ×4 at 0.0000 0.5000 0.4051
O ×4 at 0.5000 0.0000 0.0979
Volume 150.1 Å³ per formula unit, formation energy -2531 kJ/mol

---

### Th2SbTe
Space group Fm-3m (No. 225), 16 atoms in the conventional cell
Cell: a = 7.629 Å
Th ×8 at 0.7500 0.2500 0.7500
Sb ×4 at 0.5000 0.5000 0.5000
Te ×4 at 0.0000 0.5000 0.5000
Volume 111.0 Å³ per formula unit, formation energy -473 kJ/mol

---

### Li4Fe5Ti3O16
Space group P1 (No. 1), 28 atoms in the conventional cell
Cell: a = 5.820 Å, b = 5.851 Å, c = 9.464 Å, α = 90.38 °, β = 90.42 °, γ = 119.80 °
Li ×1 at 0.3403 0.6679 0.1058
Li ×1 at 0.0017 0.0122 0.0061
Li ×1 at 0.9949 0.9903 0.5037
Li ×1 at 0.6670 0.3381 0.6042
Ti ×1 at 0.1413 0.8054 0.7881
Ti ×1 at 0.6559 0.8509 0.7776
Ti ×1 at 0.8267 0.6533 0.2777
Fe ×1 at 0.3289 0.6607 0.5032
Fe ×1 at 0.1881 0.3393 0.7888
Fe ×1 at 0.6662 0.3282 0.0081
Fe ×1 at 0.3365 0.1608 0.2886
Fe ×1 at 0.8279 0.1642 0.2899
O ×1 at 0.1607 0.8303 0.3994
O ×1 at 0.4809 0.9699 0.6640
O ×1 at 0.3449 0.6831 0.8965
O ×1 at 0.9989 0.9962 0.6891
O ×1 at 0.9868 0.9995 0.1917
O ×1 at 0.6644 0.8187 0.4016
O ×1 at 0.0367 0.5255 0.6628
O ×1 at 0.4892 0.5297 0.6603
O ×1 at 0.8373 0.6762 0.8999
O ×1 at 0.1470 0.3175 0.4006
O ×1 at 0.5180 0.4783 0.1620
O ×1 at 0.9697 0.4981 0.1587
O ×1 at 0.6802 0.3329 0.3955
O ×1 at 0.3292 0.1581 0.9036
O ×1 at 0.5383 0.0404 0.1649
O ×1 at 0.8388 0.1675 0.8989
Volume 279.7 Å³ per formula unit, formation energy -6205 kJ/mol